Crystal structure (calculated, ±0.03 eV/atom)

Rb3Cu2Bi5S10
Space group Pnnm (No. 58), 40 atoms in the conventional cell
Cell: a = 14.497 Å, b = 17.763 Å, c = 4.038 Å
Rb ×4 at 0.0243 0.7512 0.5000; neighbours 7 S at 3.30–3.63 Å
Rb ×2 at 0.5000 0.0000 0.5000; neighbours 6 S at 3.22 Å
Cu ×4 at 0.7821 0.7583 0.0000; neighbours 4 S at 2.34–2.56 Å
Bi ×4 at 0.7371 0.1038 0.0000; neighbours 6 S at 2.62–3.16 Å
Bi ×4 at 0.7848 0.9062 0.5000; neighbours 6 S at 2.62–3.06 Å
Bi ×2 at 0.5000 0.5000 0.5000; neighbours 6 S at 2.82–2.84 Å
S ×4 at 0.4053 0.6385 0.5000; neighbours 1 Cu at 2.56 Å, 3 Bi at 2.79–2.82 Å, 2 Rb at 3.30 Å
S ×4 at 0.1266 0.3504 0.0000; neighbours 1 Cu at 2.34 Å, 2 Bi at 2.70 Å, 3 Rb at 3.23–3.48 Å
S ×4 at 0.3312 0.0325 0.0000; neighbours 3 Bi at 2.62–2.85 Å, 2 Rb at 3.22 Å
S ×4 at 0.8826 0.0591 0.5000; neighbours 5 Bi at 2.84–3.06 Å, 1 Rb at 3.63 Å
S ×4 at 0.2981 0.2251 0.5000; neighbours 2 Cu at 2.35 Å, 2 Bi at 2.62–3.16 Å, 2 Rb at 3.30 Å
Volume 520.0 Å³ per formula unit, formation energy -0.619 eV/atom